Relaxed crystal structure (calculated, machine-learned potential, ±1.2 kcal/mol per atom)

### MgHoSn
Space group I4/mmm (No. 139), 12 atoms in the conventional cell
Cell: a = 4.346 Å, c = 15.712 Å
Ho ×4 at 0.0000 0.0000 0.6657; neighbours 5 Sn at 3.11 Å, 4 Mg at 3.39 Å, 8 Ho at 4.06–4.35 Å
Mg ×4 at 0.5000 0.0000 0.0000; neighbours 4 Sn at 3.05 Å, 4 Mg at 3.07 Å, 4 Ho at 3.39 Å
Sn ×4 at 0.5000 0.5000 0.6361; neighbours 4 Mg at 3.05 Å, 5 Ho at 3.11 Å
Volume 74.2 Å³ per formula unit, formation energy -47 kcal/mol